Relaxed crystal structures (calculated, ±5 kJ/mol per atom)

MgDyWS4
Space group Imm2 (No. 44), 28 atoms in the conventional cell
Cell: a = 7.012 Å, b = 7.754 Å, c = 10.860 Å
Dy ×4 at 0.0000 0.7546 0.5065; neighbours 6 S at 2.64–2.75 Å
Mg ×2 at 0.5000 0.5000 0.6147; neighbours 4 S at 2.34–2.44 Å
Mg ×2 at 0.5000 0.0000 0.3581; neighbours 4 S at 2.43–2.52 Å
W ×4 at 0.1991 0.5000 0.2510; neighbours 6 S at 2.41–2.67 Å, 1 W at 2.79 Å
S ×4 at 0.5000 0.7472 0.7537; neighbours 2 W at 2.41 Å, 1 Mg at 2.44 Å, 1 Dy at 2.75 Å
S ×4 at 0.2661 0.0000 0.5229; neighbours 1 Mg at 2.43 Å, 1 W at 2.49 Å, 2 Dy at 2.67 Å
S ×4 at 0.0000 0.7895 0.7534; neighbours 1 Mg at 2.52 Å, 2 W at 2.67 Å, 1 Dy at 2.69 Å
S ×4 at 0.2450 0.5000 0.4763; neighbours 1 Mg at 2.34 Å, 1 W at 2.47 Å, 2 Dy at 2.64 Å
Volume 147.6 Å³ per formula unit, formation energy -935 kJ/mol

---

CoB2O4
Space group C2/c (No. 15), 28 atoms in the conventional cell
Cell: a = 9.299 Å, b = 5.576 Å, c = 4.417 Å, β = 108.39 °
Co ×4 at 0.5000 0.1562 0.2500; neighbours 6 O at 2.06–2.22 Å
B ×8 at 0.8135 0.8923 0.6254; neighbours 4 O at 1.44–1.52 Å
O ×8 at 0.6445 0.1515 0.9779; neighbours 2 B at 1.51 Å, 2 Co at 2.07–2.22 Å
O ×8 at 0.8615 0.9118 0.9677; neighbours 2 B at 1.44 Å, 1 Co at 2.06 Å
Volume 54.3 Å³ per formula unit, formation energy -1566 kJ/mol

---

MgV4O7F5
Space group P1 (No. 1), 17 atoms in the conventional cell
Cell: a = 5.028 Å, b = 5.273 Å, c = 7.477 Å, α = 93.65 °, β = 91.17 °, γ = 93.42 °
Mg ×1 at 0.4775 0.0767 0.7323; neighbours 2 O at 1.92–2.07 Å, 3 F at 1.97–2.13 Å
V ×1 at 0.5186 0.4604 0.4855; neighbours 3 O at 1.65–1.95 Å, 3 F at 1.93–2.15 Å
V ×1 at 0.4541 0.5355 0.0026; neighbours 4 O at 1.62–2.38 Å, 2 F at 1.93–2.08 Å
V ×1 at 0.9986 0.9913 0.4831; neighbours 3 O at 1.67–1.97 Å, 3 F at 1.89–2.12 Å
V ×1 at 0.9858 0.0383 0.0136; neighbours 4 O at 1.60–2.23 Å, 2 F at 1.94–2.06 Å
O ×1 at 0.2318 0.2570 0.5623; neighbours 2 V at 1.83–1.87 Å, 1 Mg at 2.07 Å
O ×1 at 0.2052 0.6923 0.9390; neighbours 2 V at 1.62–2.23 Å
O ×1 at 0.3200 0.1978 0.9513; neighbours 2 V at 1.88–1.91 Å, 1 Mg at 1.92 Å
O ×1 at 0.7210 0.2310 0.4417; neighbours 2 V at 1.65–1.97 Å
O ×1 at 0.7030 0.7649 0.0382; neighbours 2 V at 1.69–1.98 Å
O ×1 at 0.8141 0.2774 0.0642; neighbours 2 V at 1.60–2.38 Å
O ×1 at 0.7871 0.7342 0.4527; neighbours 2 V at 1.67–1.95 Å
F ×1 at 0.1357 0.9852 0.2491; neighbours 2 V at 1.89–1.94 Å
F ×1 at 0.3123 0.7885 0.5752; neighbours 1 Mg at 1.99 Å, 2 V at 2.09–2.15 Å
F ×1 at 0.3673 0.5045 0.2510; neighbours 2 V at 1.93 Å
F ×1 at 0.6110 0.4686 0.7501; neighbours 2 V at 2.02–2.08 Å, 1 Mg at 2.13 Å
F ×1 at 0.8570 0.0089 0.7491; neighbours 1 Mg at 1.97 Å, 2 V at 2.06–2.12 Å
Volume 197.4 Å³ per formula unit, formation energy -4389 kJ/mol

---

LuCrO4
Space group I4_122 (No. 98), 24 atoms in the conventional cell
Cell: a = 7.009 Å, c = 6.162 Å
Lu ×4 at 0.5000 0.5000 0.5000; neighbours 8 O at 2.25–2.38 Å
Cr ×4 at 0.0000 0.0000 0.5000; neighbours 4 O at 1.70 Å
O ×16 at 0.6857 0.0026 0.0734; neighbours 1 Cr at 1.70 Å, 2 Lu at 2.25–2.38 Å
Volume 75.7 Å³ per formula unit, formation energy -1582 kJ/mol

---

Zr2MoTc
Space group Fm-3m (No. 225), 16 atoms in the conventional cell
Cell: a = 6.586 Å
Zr ×8 at 0.7500 0.7500 0.2500; neighbours 4 Tc at 2.85 Å, 4 Mo at 2.85 Å, 6 Zr at 3.29 Å
Tc ×4 at 0.0000 0.5000 0.0000; neighbours 8 Zr at 2.85 Å, 6 Mo at 3.29 Å
Mo ×4 at 0.5000 0.0000 0.5000; neighbours 8 Zr at 2.85 Å, 6 Tc at 3.29 Å
Volume 71.4 Å³ per formula unit, formation energy -52 kJ/mol

---

Mn2C7S2O7
Space group P2_12_12_1 (No. 19), 72 atoms in the conventional cell
Cell: a = 6.680 Å, b = 9.898 Å, c = 16.812 Å
Mn ×4 at 0.2487 0.2517 0.3349; neighbours 4 C at 1.82–2.02 Å, 2 S at 2.29 Å, 1 Mn at 2.65 Å
Mn ×4 at 0.2338 0.0156 0.4090; neighbours 4 C at 1.81–2.06 Å, 2 S at 2.28 Å, 1 Mn at 2.65 Å
C ×4 at 0.7507 0.2557 0.7735; neighbours 1 O at 1.14 Å, 1 Mn at 1.82 Å
C ×4 at 0.7646 0.3713 0.1574; neighbours 1 O at 1.15 Å, 1 Mn at 1.81 Å
C ×4 at 0.8794 0.9149 0.1769; neighbours 1 O at 1.14 Å, 1 Mn at 1.84 Å
C ×4 at 0.4631 0.9767 0.4624; neighbours 1 O at 1.15 Å, 1 Mn at 1.82 Å
C ×4 at 0.5184 0.8442 0.1523; neighbours 1 O at 1.15 Å, 1 Mn at 1.82 Å
C ×4 at 0.9280 0.4111 0.6759; neighbours 1 O at 1.16 Å, 2 Mn at 2.02–2.06 Å
C ×4 at 0.5948 0.5889 0.5195; neighbours 1 O at 1.14 Å, 1 Mn at 1.84 Å
S ×4 at 0.8607 0.7180 0.0379; neighbours 1 S at 2.05 Å, 2 Mn at 2.28 Å
S ×4 at 0.0380 0.6424 0.1269; neighbours 1 S at 2.05 Å, 2 Mn at 2.29 Å
O ×4 at 0.5402 0.9851 0.6864; neighbours 1 C at 1.14 Å
O ×4 at 0.4921 0.1546 0.0241; neighbours 1 C at 1.14 Å
O ×4 at 0.4340 0.5502 0.2110; neighbours 1 C at 1.16 Å
O ×4 at 0.8751 0.5938 0.8558; neighbours 1 C at 1.15 Å
O ×4 at 0.2505 0.2458 0.1585; neighbours 1 C at 1.14 Å
O ×4 at 0.2620 0.2202 0.8008; neighbours 1 C at 1.15 Å
O ×4 at 0.1062 0.5473 0.5029; neighbours 1 C at 1.15 Å
Volume 277.9 Å³ per formula unit, formation energy -1302 kJ/mol

---

Mg14ZrMn
Space group P-6m2 (No. 187), 16 atoms in the conventional cell
Cell: a = 6.360 Å, c = 10.082 Å
Mg ×3 at 0.9978 0.4989 0.0000; neighbours 10 Mg at 3.12–3.20 Å, 2 Mn at 3.18 Å
Mg ×3 at 0.0077 0.5039 0.5000; neighbours 10 Mg at 3.09–3.25 Å, 2 Zr at 3.18 Å
Mg ×6 at 0.1622 0.8378 0.2480; neighbours 1 Mn at 3.07 Å, 10 Mg at 3.09–3.27 Å, 1 Zr at 3.11 Å
Mg ×2 at 0.6667 0.3333 0.2567; neighbours 12 Mg at 3.09–3.18 Å
Zr ×1 at 0.0000 0.0000 0.5000; neighbours 12 Mg at 3.11–3.18 Å
Mn ×1 at 0.0000 0.0000 0.0000; neighbours 12 Mg at 3.07–3.18 Å
Volume 353.2 Å³ per formula unit, formation energy 77 kJ/mol

---

GaTa3Si3S3O24
Space group P1 (No. 1), 102 atoms in the conventional cell
Cell: a = 8.598 Å, b = 8.613 Å, c = 22.110 Å, α = 91.27 °, β = 90.15 °, γ = 119.84 °
Ta: neighbours 6 O at 1.82–2.22 Å
Ga: neighbours 5 to 6 O at 1.79–2.29 Å
Si: neighbours 4 O at 1.56–1.68 Å
S: neighbours 4 O at 1.41–1.52 Å
O: neighbours 0 to 1 S at 1.41–1.52 Å, 0 to 1 Ga at 1.79–2.29 Å, 0 to 1 Si at 1.56–1.68 Å, 0 to 1 Ta at 1.82–2.22 Å
Volume 473.3 Å³ per formula unit, formation energy -7959 kJ/mol